Crystal structures (calculated, machine-learned potential, ±0.7 kcal/mol per atom)

### Cu3Mo2O9
Space group P-1 (No. 2), 28 atoms in the conventional cell
Cell: a = 7.369 Å, b = 7.577 Å, c = 7.943 Å, α = 66.81 °, β = 89.58 °, γ = 66.38 °
Cu ×2 at 0.1232 0.2966 0.9081; neighbours 5 O at 1.93–2.44 Å
Cu ×2 at 0.0841 0.6437 0.4725; neighbours 5 O at 1.91–2.36 Å
Cu ×2 at 0.7102 0.6108 0.7403; neighbours 4 O at 1.92–1.97 Å
Mo ×2 at 0.2082 0.7861 0.8136; neighbours 4 O at 1.74–1.84 Å
Mo ×2 at 0.5665 0.1661 0.7094; neighbours 4 O at 1.75–1.79 Å
O ×2 at 0.9636 0.4999 0.6633; neighbours 4 Cu at 1.92–1.94 Å
O ×2 at 0.1385 0.6102 0.0118; neighbours 1 Mo at 1.84 Å, 2 Cu at 1.97 Å
O ×2 at 0.1095 0.0440 0.7970; neighbours 1 Mo at 1.74 Å, 2 Cu at 2.36–2.44 Å
O ×2 at 0.1250 0.7904 0.6063; neighbours 1 Mo at 1.75 Å, 1 Cu at 1.91 Å
O ×2 at 0.4402 0.1949 0.5077; neighbours 1 Mo at 1.75 Å, 1 Cu at 1.93 Å
O ×2 at 0.3844 0.2489 0.8394; neighbours 1 Mo at 1.75 Å, 1 Cu at 1.93 Å
O ×2 at 0.6888 0.3348 0.6578; neighbours 1 Mo at 1.77 Å, 1 Cu at 1.99 Å
O ×2 at 0.4691 0.6921 0.8426; neighbours 1 Mo at 1.74 Å, 1 Cu at 1.92 Å
O ×2 at 0.7492 0.8954 0.8329; neighbours 1 Mo at 1.79 Å, 1 Cu at 1.95 Å
Volume 183.8 Å³ per formula unit, formation energy -477 kcal/mol

---

### CuMo2O7
Space group P2/c (No. 13), 60 atoms in the conventional cell
Cell: a = 10.812 Å, b = 7.847 Å, c = 10.615 Å, β = 90.98 °
Cu ×4 at 0.6362 0.0625 0.5694; neighbours 5 O at 1.91–2.35 Å
Cu ×2 at 0.0000 0.5478 0.7500; neighbours 6 O at 1.95–2.37 Å
Mo ×4 at 0.3419 0.7039 0.7103; neighbours 5 O at 1.72–2.41 Å
Mo ×4 at 0.3300 0.2486 0.6430; neighbours 4 O at 1.72–1.83 Å
Mo ×4 at 0.0080 0.7999 0.0323; neighbours 5 O at 1.73–2.31 Å
O ×4 at 0.3139 0.2179 0.0579; neighbours 1 Mo at 1.75 Å, 1 Cu at 1.91 Å
O ×4 at 0.6367 0.2419 0.6954; neighbours 1 Mo at 1.75 Å, 1 Cu at 1.94 Å
O ×2 at 0.5000 0.3864 0.2500; neighbours 2 Mo at 1.89 Å
O ×4 at 0.0985 0.0354 0.9406; neighbours 2 Mo at 1.76–2.31 Å
O ×4 at 0.6389 0.5516 0.4139; neighbours 2 Mo at 1.72–2.41 Å
O ×4 at 0.3487 0.1125 0.3054; neighbours 1 Mo at 1.76 Å, 1 Cu at 1.92 Å
O ×4 at 0.1690 0.8115 0.1115; neighbours 2 Mo at 1.83–1.92 Å
O ×4 at 0.0034 0.2762 0.1207; neighbours 1 Mo at 1.73 Å, 1 Cu at 1.95 Å
O ×4 at 0.9631 0.6304 0.1266; neighbours 1 Mo at 1.74 Å, 1 Cu at 1.95 Å
O ×4 at 0.5797 0.1006 0.9409; neighbours 1 Mo at 1.77 Å, 2 Cu at 1.96–2.35 Å
O ×4 at 0.7831 0.5898 0.7382; neighbours 1 Mo at 1.72 Å, 1 Cu at 2.37 Å
Volume 150.1 Å³ per formula unit, formation energy -384 kcal/mol

---

### CuPrMo2O8
Space group Pbca (No. 61), 96 atoms in the conventional cell
Cell: a = 9.815 Å, b = 14.796 Å, c = 10.386 Å
Pr ×8 at 0.7755 0.1044 0.0338; neighbours 8 O at 2.39–2.51 Å
Cu ×8 at 0.1932 0.6901 0.8209; neighbours 3 O at 1.88–2.12 Å
Mo ×8 at 0.5008 0.4423 0.2765; neighbours 4 O at 1.75–1.82 Å
Mo ×8 at 0.1765 0.1525 0.1045; neighbours 4 O at 1.74–1.80 Å
O ×8 at 0.1148 0.6276 0.6819; neighbours 1 Mo at 1.82 Å, 1 Cu at 1.88 Å, 1 Pr at 2.51 Å
O ×8 at 0.2419 0.7271 0.9908; neighbours 1 Mo at 1.80 Å, 1 Cu at 1.91 Å, 1 Pr at 2.51 Å
O ×8 at 0.3881 0.9916 0.3355; neighbours 1 Mo at 1.75 Å, 1 Pr at 2.42 Å
O ×8 at 0.0002 0.6611 0.4117; neighbours 1 Mo at 1.75 Å, 1 Pr at 2.42 Å
O ×8 at 0.5859 0.0268 0.1386; neighbours 1 Mo at 1.75 Å, 1 Pr at 2.44 Å
O ×8 at 0.9044 0.8734 0.3823; neighbours 1 Mo at 1.77 Å, 1 Pr at 2.39 Å
O ×8 at 0.7744 0.9594 0.9208; neighbours 1 Mo at 1.74 Å, 1 Pr at 2.45 Å
O ×8 at 0.7278 0.3169 0.7377; neighbours 1 Mo at 1.77 Å, 1 Cu at 2.12 Å, 1 Pr at 2.46 Å
Volume 188.5 Å³ per formula unit, formation energy -625 kcal/mol

---

### CuMo2SbO8
Space group C2/c (No. 15), 48 atoms in the conventional cell
Cell: a = 21.819 Å, b = 4.896 Å, c = 5.529 Å, β = 101.14 °
Cu ×4 at 0.2500 0.7500 0.0000; neighbours 6 O at 2.09–2.18 Å
Sb ×4 at 0.0000 0.8074 0.7500; neighbours 4 O at 2.00–2.20 Å
Mo ×8 at 0.1369 0.2555 0.7849; neighbours 6 O at 1.76–2.21 Å
O ×8 at 0.3399 0.4556 0.5386; neighbours 2 Mo at 1.78–2.21 Å, 1 Cu at 2.18 Å
O ×8 at 0.1035 0.5397 0.4913; neighbours 2 Mo at 1.78–2.16 Å
O ×8 at 0.2903 0.9150 0.7069; neighbours 1 Mo at 1.76 Å, 2 Cu at 2.09–2.14 Å
O ×8 at 0.4480 0.4111 0.3800; neighbours 2 Sb at 2.00–2.20 Å, 1 Mo at 2.07 Å
Volume 144.9 Å³ per formula unit, formation energy -473 kcal/mol

---

### Cu2MoSeO7
Space group P2_1/c (No. 14), 44 atoms in the conventional cell
Cell: a = 8.133 Å, b = 8.982 Å, c = 8.383 Å, β = 104.73 °
Cu ×4 at 0.6868 0.9920 0.6186; neighbours 5 O at 1.93–2.25 Å
Cu ×4 at 0.6839 0.9923 0.9719; neighbours 5 O at 1.93–2.24 Å
Mo ×4 at 0.8789 0.2915 0.8426; neighbours 4 O at 1.73–1.83 Å
Se ×4 at 0.6811 0.6721 0.7943; neighbours 3 O at 1.69–1.73 Å
O ×4 at 0.6178 0.8564 0.7798; neighbours 1 Se at 1.73 Å, 2 Cu at 1.98–2.00 Å
O ×4 at 0.5645 0.6137 0.6077; neighbours 1 Se at 1.69 Å, 2 Cu at 1.93–2.24 Å
O ×4 at 0.5644 0.6090 0.9209; neighbours 1 Se at 1.69 Å, 2 Cu at 1.93–2.25 Å
O ×4 at 0.7834 0.1052 0.8203; neighbours 1 Mo at 1.83 Å, 2 Cu at 1.96 Å
O ×4 at 0.8246 0.3910 0.0020; neighbours 1 Mo at 1.75 Å, 1 Cu at 1.97 Å
O ×4 at 0.0978 0.2722 0.8923; neighbours 1 Mo at 1.73 Å
O ×4 at 0.8171 0.3953 0.6599; neighbours 1 Mo at 1.75 Å, 1 Cu at 1.95 Å
Volume 148.1 Å³ per formula unit, formation energy -324 kcal/mol

---

### Sr2CuMoO6
Space group I4/m (No. 87), 20 atoms in the conventional cell
Cell: a = 5.381 Å, c = 8.391 Å
Sr ×4 at 0.5000 0.0000 0.2500; neighbours 12 O at 2.61–3.07 Å
Cu ×2 at 0.0000 0.0000 0.5000; neighbours 6 O at 1.96–2.29 Å
Mo ×2 at 0.0000 0.0000 0.0000; neighbours 6 O at 1.90 Å
O ×8 at 0.2084 0.2993 0.5000; neighbours 1 Mo at 1.90 Å, 1 Cu at 1.96 Å, 4 Sr at 2.61–3.07 Å
O ×4 at 0.5000 0.5000 0.2728; neighbours 1 Mo at 1.91 Å, 1 Cu at 2.29 Å, 4 Sr at 2.70 Å
Volume 121.5 Å³ per formula unit, formation energy -555 kcal/mol